## Crystal structures (calculated, ±0.03 eV per atom)

LiTi2O4
Space group Pmc2_1 (No. 26), 14 atoms in the conventional cell
Cell: a = 2.918 Å, b = 5.021 Å, c = 9.664 Å
Li ×2 at 0.5000 0.3100 0.9678; neighbours 4 O at 1.84–2.06 Å
Ti ×2 at 0.0000 0.7665 0.8561; neighbours 6 O at 1.90–2.07 Å
Ti ×2 at 0.5000 0.2611 0.6386; neighbours 6 O at 1.97–2.04 Å
O ×2 at 0.0000 0.9580 0.2211; neighbours 3 Ti at 1.90–1.99 Å
O ×2 at 0.5000 0.9446 0.9638; neighbours 1 Li at 1.84 Å, 3 Ti at 1.98–2.00 Å
O ×2 at 0.5000 0.4711 0.2870; neighbours 3 Ti at 1.97–2.00 Å, 1 Li at 2.06 Å
O ×2 at 0.0000 0.4626 0.5344; neighbours 2 Li at 1.96 Å, 3 Ti at 2.04–2.07 Å
Volume 70.8 Å³ per formula unit, formation energy -21.37 eV per formula unit

Li4TiO4
Space group P1 (No. 1), 72 atoms in the conventional cell
Cell: a = 9.069 Å, b = 9.194 Å, c = 9.268 Å, α = 89.62 °, β = 89.95 °, γ = 89.89 °
Li: neighbours 3 to 4 O at 1.81–2.39 Å
Ti: neighbours 4 O at 1.77–1.90 Å
O: neighbours 1 Ti at 1.77–1.90 Å, 3 to 5 Li at 1.81–2.39 Å
Volume 96.6 Å³ per formula unit, formation energy -22.94 eV per formula unit

LiTi2O4
Space group Cc (No. 9), 56 atoms in the conventional cell
Cell: a = 5.860 Å, b = 10.163 Å, c = 9.576 Å, β = 90.29 °
Li ×4 at 0.9975 0.6669 0.1038; neighbours 4 O at 1.96–2.00 Å
Li ×4 at 0.5020 0.5009 0.0048; neighbours 4 O at 1.75–1.94 Å
Ti ×4 at 0.2478 0.5833 0.7850; neighbours 6 O at 1.95–2.00 Å, 1 Ti at 2.89 Å
Ti ×4 at 0.9977 0.8298 0.7860; neighbours 6 O at 1.96–2.03 Å, 1 Ti at 2.86 Å
Ti ×4 at 0.2545 0.9142 0.2840; neighbours 6 O at 1.96–2.04 Å, 2 Ti at 2.86–2.89 Å
Ti ×4 at 0.9955 0.6653 0.5131; neighbours 6 O at 2.00–2.09 Å
O ×4 at 0.2593 0.5808 0.3993; neighbours 1 Li at 1.93 Å, 3 Ti at 1.99–2.08 Å
O ×4 at 0.0009 0.5173 0.6642; neighbours 1 Li at 1.96 Å, 3 Ti at 1.97–2.09 Å
O ×4 at 0.0032 0.6653 0.8953; neighbours 3 Ti at 1.97 Å, 1 Li at 2.00 Å
O ×4 at 0.0000 0.9996 0.6874; neighbours 1 Li at 1.75 Å, 3 Ti at 1.95–1.97 Å
O ×4 at 0.7460 0.5821 0.4011; neighbours 1 Li at 1.94 Å, 3 Ti at 2.00–2.04 Å
O ×4 at 0.2184 0.7395 0.6608; neighbours 1 Li at 1.97 Å, 3 Ti at 1.99–2.06 Å
O ×4 at 0.7763 0.7419 0.6628; neighbours 1 Li at 1.96 Å, 3 Ti at 1.96–2.08 Å
O ×4 at 0.5007 0.6614 0.8981; neighbours 1 Li at 1.92 Å, 3 Ti at 2.00–2.08 Å
Volume 71.3 Å³ per formula unit, formation energy -21.34 eV per formula unit

Li2Ti6O13
Space group C2/m (No. 12), 42 atoms in the conventional cell
Cell: a = 15.319 Å, b = 3.742 Å, c = 9.117 Å, β = 99.56 °
Li ×4 at 0.0492 0.0000 0.7515; neighbours 3 O at 1.85–2.01 Å
Ti ×4 at 0.3851 0.5000 0.9041; neighbours 6 O at 1.83–2.12 Å
Ti ×4 at 0.3323 0.5000 0.5640; neighbours 6 O at 1.80–2.21 Å
Ti ×4 at 0.2697 0.5000 0.2284; neighbours 6 O at 1.76–2.21 Å
O ×2 at 0.0000 0.0000 0.0000; neighbours 2 Ti at 1.83 Å
O ×4 at 0.2621 0.5000 0.7571; neighbours 4 Ti at 1.94–2.21 Å
O ×4 at 0.4267 0.5000 0.7116; neighbours 2 Ti at 1.80–1.96 Å, 1 Li at 1.85 Å
O ×4 at 0.2048 0.5000 0.4272; neighbours 4 Ti at 1.96–2.21 Å
O ×4 at 0.3712 0.5000 0.3874; neighbours 2 Ti at 1.81–1.94 Å, 1 Li at 1.90 Å
O ×4 at 0.1462 0.5000 0.1113; neighbours 3 Ti at 1.93–2.01 Å
O ×4 at 0.3404 0.5000 0.0947; neighbours 2 Ti at 1.76–1.97 Å, 1 Li at 2.01 Å
Volume 257.7 Å³ per formula unit, formation energy -65.79 eV per formula unit

* * *

## LiTiO2 polymorphs (±7 meV/atom)

1) I4_1/amd, 34.3 Å³ per formula unit, energy above the lowest 0 meV/atom; a = 4.034 Å, c = 8.425 Å
   Li: 6 O at 2.02–2.12 Å
   Ti: 6 O at 2.02–2.10 Å
   O: 3 Ti at 2.02–2.10 Å, 3 Li at 2.02–2.12 Å

2) Ima2, 34.8 Å³ per formula unit, energy above the lowest 11 meV/atom; a = 5.783 Å, b = 5.779 Å, c = 8.320 Å
   Li: 6 O at 2.02–2.14 Å
   Ti: 6 O at 1.95–2.09 Å, 2 to 4 Ti at 2.83–2.89 Å
   O: 2 to 4 Ti at 1.95–2.09 Å, 2 to 4 Li at 2.02–2.14 Å

3) P6_3/mmc, 35.2 Å³ per formula unit, energy above the lowest 69 meV/atom; a = 2.844 Å, c = 10.057 Å
   Li: 6 O at 2.09 Å
   Ti: 6 O at 2.04 Å, 6 Ti at 2.84 Å
   O: 3 Ti at 2.04 Å, 3 Li at 2.09 Å

4) P1, 39.4 Å³ per formula unit, energy above the lowest 149 meV/atom; a = 7.769 Å, b = 8.677 Å, c = 10.435 Å, α = 114.1 °, β = 91.8 °, γ = 99.0 °
   Li: 4 to 6 O at 1.86–2.48 Å
   Ti: 5 to 6 O at 1.74–2.28 Å, 0 to 3 Ti at 2.57–2.89 Å
   O: 1 to 5 Ti at 1.74–2.28 Å, 0 to 5 Li at 1.86–2.48 Å

5) P1, 38.4 Å³ per formula unit, energy above the lowest 79 meV/atom; a = 7.705 Å, b = 8.652 Å, c = 10.344 Å, α = 114.1 °, β = 90.4 °, γ = 100.9 °
   Li: 4 to 5 O at 1.90–2.19 Å
   Ti: 6 O at 1.85–2.22 Å, 0 to 3 Ti at 2.75–2.89 Å
   O: 2 to 4 Ti at 1.85–2.22 Å, 1 to 4 Li at 1.90–2.19 Å

6) P6_3mc, 36.3 Å³ per formula unit, energy above the lowest 80 meV/atom; a = 2.889 Å, c = 10.048 Å
   Li: 6 O at 2.07–2.20 Å
   Ti: 6 O at 2.04 Å, 6 Ti at 2.89 Å
   O: 3 Ti at 2.04 Å, 3 Li at 2.07–2.20 Å

* * *

## Li4Ti11O24 polymorphs (±30 kJ/mol)

a) Cm, 431.7 Å³ per formula unit, energy above the lowest 189.3 kJ/mol
   Li: 4 to 6 O at 1.94–2.10 Å
   Ti: 6 O at 1.82–2.14 Å, 0 to 2 Ti at 2.84–2.88 Å
   O: 2 to 3 Ti at 1.82–2.14 Å, 0 to 2 Li at 1.94–2.10 Å

b) P1, 414.1 Å³ per formula unit, energy above the lowest 0.0 kJ/mol
   Li: 4 to 6 O at 1.81–2.22 Å
   Ti: 6 O at 1.82–2.14 Å, 0 to 1 Ti at 2.88–2.90 Å
   O: 2 to 3 Ti at 1.82–2.14 Å, 0 to 3 Li at 1.81–2.22 Å

c) C2/m, 428.8 Å³ per formula unit, energy above the lowest 111.3 kJ/mol
   Li: 4 O at 1.92–1.96 Å
   Ti: 6 O at 1.82–2.15 Å, 0 to 2 Ti at 2.84 Å
   O: 2 to 3 Ti at 1.82–2.15 Å, 0 to 1 Li at 1.92–1.96 Å

* * *

## Crystal structures (±0.03 eV/atom)

Li11Ti24O48
Space group Cm (No. 8), 166 atoms in the conventional cell
Cell: a = 10.244 Å, b = 17.743 Å, c = 10.244 Å, β = 109.47 °
Li ×4 at 0.8750 0.3335 0.6252; neighbours 4 O at 1.99 Å
Li ×4 at 0.0001 0.1665 0.5000; neighbours 4 O at 1.98 Å
Li ×4 at 0.8759 0.1653 0.1240; neighbours 4 O at 1.99–2.01 Å
Li ×2 at 0.9998 0.5000 0.5000; neighbours 4 O at 1.98 Å
Li ×4 at 1.0000 0.3333 0.9999; neighbours 4 O at 1.98 Å
Li ×2 at 0.8761 0.0000 0.6277; neighbours 4 O at 1.99–2.01 Å
Li ×2 at 0.8722 0.5000 0.1240; neighbours 4 O at 1.99–2.01 Å
Ti ×4 at 0.6864 0.4168 0.8138; neighbours 6 O at 1.94–2.01 Å
Ti ×4 at 0.9385 0.1659 0.8137; neighbours 6 O at 1.94–2.01 Å
Ti ×4 at 0.1888 0.4174 0.8138; neighbours 6 O at 1.94–2.01 Å
Ti ×4 at 0.1871 0.2499 0.8117; neighbours 6 O at 1.99 Å
Ti ×4 at 0.6863 0.4172 0.3110; neighbours 6 O at 1.95–2.01 Å
Ti ×2 at 0.4375 0.0000 0.8118; neighbours 6 O at 1.99 Å
Ti ×2 at 0.1881 0.0000 0.5625; neighbours 6 O at 1.99 Å
Ti ×4 at 0.6866 0.3338 0.0613; neighbours 6 O at 1.95–2.01 Å
Ti ×4 at 0.1873 0.3330 0.5630; neighbours 6 O at 1.99 Å
Ti ×4 at 0.9372 0.3327 0.3124; neighbours 6 O at 1.99 Å
Ti ×4 at 0.1887 0.2502 0.3124; neighbours 6 O at 1.99 Å
Ti ×4 at 0.1868 0.4172 0.3130; neighbours 6 O at 1.99 Å
Ti ×2 at 0.9384 0.0000 0.3117; neighbours 6 O at 1.95–2.01 Å
Ti ×2 at 0.1883 0.5000 0.0616; neighbours 6 O at 1.95–2.01 Å
O ×4 at 0.7945 0.3330 0.9308; neighbours 1 Li at 1.98 Å, 3 Ti at 1.99 Å
O ×4 at 0.8062 0.4250 0.6937; neighbours 3 Ti at 1.99–2.01 Å, 1 Li at 1.99 Å
O ×4 at 0.8062 0.2416 0.6936; neighbours 3 Ti at 1.99–2.01 Å, 1 Li at 1.99 Å
O ×4 at 0.0708 0.0943 0.9293; neighbours 3 Ti at 1.94 Å
O ×4 at 0.0688 0.2423 0.9309; neighbours 1 Li at 1.98 Å, 3 Ti at 1.99 Å
O ×4 at 0.0676 0.4248 0.9310; neighbours 1 Li at 1.98 Å, 3 Ti at 1.99 Å
O ×4 at 0.0688 0.1669 0.7053; neighbours 1 Li at 1.98 Å, 3 Ti at 1.99 Å
O ×2 at 0.8066 0.5000 0.9184; neighbours 1 Li at 1.99 Å, 3 Ti at 1.99 Å
O ×4 at 0.0812 0.3334 0.6937; neighbours 3 Ti at 1.99–2.01 Å, 1 Li at 1.99 Å
O ×2 at 0.5817 0.5000 0.6933; neighbours 1 Li at 1.99 Å, 3 Ti at 1.99 Å
O ×4 at 0.8063 0.3332 0.4187; neighbours 3 Ti at 1.99–2.01 Å, 1 Li at 1.99 Å
O ×4 at 0.3059 0.3331 0.9183; neighbours 1 Li at 1.99 Å, 3 Ti at 1.99 Å
O ×4 at 0.8066 0.2579 0.1935; neighbours 3 Ti at 1.99–2.01 Å, 1 Li at 2.01 Å
O ×4 at 0.8068 0.4079 0.1941; neighbours 3 Ti at 1.99 Å, 1 Li at 1.99 Å
O ×4 at 0.3058 0.4081 0.6933; neighbours 3 Ti at 1.99 Å, 1 Li at 1.99 Å
O ×4 at 0.0690 0.0752 0.4323; neighbours 1 Li at 1.98 Å, 3 Ti at 1.99 Å
O ×4 at 0.0685 0.4081 0.4315; neighbours 3 Ti at 1.99 Å, 1 Li at 1.99 Å
O ×4 at 0.0691 0.2582 0.4313; neighbours 3 Ti at 1.99 Å, 1 Li at 1.99 Å
O ×2 at 0.7878 0.0000 0.9295; neighbours 3 Ti at 1.94 Å
O ×2 at 0.2945 0.0000 0.4321; neighbours 1 Li at 1.98 Å, 3 Ti at 1.99–2.00 Å
O ×4 at 0.2937 0.3335 0.4315; neighbours 3 Ti at 1.99 Å, 1 Li at 1.99 Å
O ×2 at 0.0678 0.5000 0.7054; neighbours 1 Li at 1.98 Å, 3 Ti at 1.99 Å
O ×2 at 0.5706 0.5000 0.2122; neighbours 3 Ti at 1.95 Å
O ×4 at 0.0689 0.3334 0.2065; neighbours 3 Ti at 1.99 Å, 1 Li at 2.00 Å
O ×4 at 0.0818 0.1671 0.1941; neighbours 1 Li at 1.99 Å, 3 Ti at 1.99 Å
O ×4 at 0.3056 0.4250 0.1945; neighbours 1 Li at 1.99 Å, 3 Ti at 1.99 Å
O ×2 at 0.3062 0.5000 0.4193; neighbours 3 Ti at 1.99–2.01 Å, 1 Li at 2.01 Å
O ×2 at 0.0806 0.5000 0.1939; neighbours 3 Ti at 1.99–2.01 Å, 1 Li at 2.01 Å
Volume 877.7 Å³ per formula unit, formation energy -3.081 eV/atom

---

Li4Ti5O12
Space group C2/c (No. 15), 84 atoms in the conventional cell
Cell: a = 8.322 Å, b = 8.292 Å, c = 13.100 Å, β = 107.97 °
Li ×8 at 0.6696 0.6333 0.5838; neighbours 4 O at 1.97–2.00 Å
Li ×4 at 0.0000 0.6278 0.2500; neighbours 4 O at 1.95–1.98 Å
Li ×4 at 0.7500 0.7500 0.0000; neighbours 6 O at 2.07–2.11 Å
Ti ×8 at 0.9103 0.2462 0.3376; neighbours 6 O at 1.87–2.03 Å
Ti ×8 at 0.6656 0.5039 0.8433; neighbours 6 O at 1.83–2.14 Å
Ti ×4 at 0.0000 0.5000 0.5000; neighbours 6 O at 1.93–1.98 Å
O ×8 at 0.8540 0.2348 0.1767; neighbours 1 Li at 1.97 Å, 3 Ti at 2.00–2.03 Å
O ×8 at 0.7597 0.5008 0.9892; neighbours 2 Ti at 1.83–1.96 Å, 2 Li at 1.98–2.07 Å
O ×8 at 0.1823 0.2309 0.8314; neighbours 2 Ti at 1.88 Å, 2 Li at 1.95–2.11 Å
O ×8 at 0.0925 0.4899 0.1580; neighbours 3 Ti at 1.98–2.02 Å, 1 Li at 1.98 Å
O ×8 at 0.9912 0.7325 0.9871; neighbours 2 Ti at 1.87–1.93 Å, 2 Li at 1.97–2.07 Å
O ×8 at 0.4260 0.4876 0.8277; neighbours 3 Ti at 1.95–2.14 Å, 1 Li at 2.00 Å
Volume 215.0 Å³ per formula unit, formation energy -3.052 eV/atom

---

Li2TiO3
Space group Imm2 (No. 44), 12 atoms in the conventional cell
Cell: a = 2.897 Å, b = 8.861 Å, c = 3.987 Å
Li ×4 at 0.0000 0.8268 0.0001; neighbours 6 O at 1.98–2.14 Å
Ti ×2 at 0.0000 0.5000 0.0284; neighbours 6 O at 1.82–2.17 Å, 2 Ti at 2.90 Å
O ×2 at 0.5000 0.0000 0.9847; neighbours 2 Ti at 1.82–2.17 Å, 4 Li at 2.11 Å
O ×4 at 0.0000 0.8513 0.4934; neighbours 2 Ti at 1.96 Å, 4 Li at 1.98–2.14 Å
Volume 51.2 Å³ per formula unit, formation energy -2.874 eV/atom

---

Li13Ti22O48
Space group Cm (No. 8), 166 atoms in the conventional cell
Cell: a = 30.587 Å, b = 5.902 Å, c = 10.199 Å, β = 109.42 °
Li: neighbours 4 to 6 O at 1.95–2.12 Å
Ti: neighbours 6 O at 1.87–2.09 Å, 0 to 2 Ti at 2.87–2.90 Å
O: neighbours 2 to 3 Ti at 1.87–2.09 Å, 0 to 2 Li at 1.95–2.12 Å
Volume 868.3 Å³ per formula unit, formation energy -3.067 eV/atom

* * *

## Li4Ti9O20 polymorphs (±5 kcal/mol)

A) P1, 360.9 Å³ per formula unit, energy above the lowest 22.6 kcal/mol; a = 5.870 Å, b = 5.886 Å, c = 24.331 Å, α = 90.0 °, β = 96.9 °, γ = 119.9 °
   Li: 4 to 6 O at 1.93–2.17 Å
   Ti: 6 O at 1.73–2.21 Å, 0 to 2 Ti at 2.88–2.90 Å
   O: 2 to 3 Ti at 1.73–2.21 Å, 0 to 2 Li at 1.93–2.17 Å

B) I4_1/a, 358.7 Å³ per formula unit, energy above the lowest 0.0 kcal/mol; a = 13.063 Å, c = 8.408 Å
   Li: 5 O at 1.90–2.44 Å
   Ti: 4 to 6 O at 1.81–2.28 Å
   O: 2 to 4 Ti at 1.81–2.28 Å, 0 to 2 Li at 1.90–2.44 Å

* * *

## Crystal structure (±0.03 eV per atom)

Li2TiO3
Space group P-1 (No. 2), 18 atoms in the conventional cell
Cell: a = 4.954 Å, b = 5.003 Å, c = 7.505 Å, α = 70.75 °, β = 89.55 °, γ = 61.76 °
Li ×2 at 0.1713 0.6517 0.4980; neighbours 6 O at 1.99–2.18 Å
Li ×2 at 0.6088 0.4366 0.8318; neighbours 6 O at 2.06–2.10 Å
Li ×2 at 0.2854 0.1111 0.8356; neighbours 6 O at 1.98–2.27 Å
Ti ×2 at 0.0352 0.2207 0.1669; neighbours 6 O at 1.90–2.01 Å
Ti ×1 at 0.5000 0.0000 0.5000; neighbours 6 O at 1.93–2.01 Å
O ×2 at 0.1339 0.3988 0.3403; neighbours 2 Ti at 1.93–1.98 Å, 4 Li at 1.99–2.27 Å
O ×2 at 0.2298 0.8833 0.6731; neighbours 2 Ti at 1.91–2.01 Å, 4 Li at 2.02–2.17 Å
O ×2 at 0.5782 0.1856 0.6689; neighbours 2 Ti at 1.93–2.01 Å, 4 Li at 2.00–2.18 Å
O ×2 at 0.2920 0.3587 0.9921; neighbours 2 Ti at 1.90–2.01 Å, 4 Li at 1.98–2.23 Å
O ×1 at 0.0000 0.0000 0.0000; neighbours 2 Ti at 1.98 Å, 4 Li at 2.02–2.08 Å
Volume 50.7 Å³ per formula unit, formation energy -17.28 eV per formula unit

* * *

## Average voltages against Li, lowest structures at 0 K

- Ti7O16: step Li4Ti7O16 to Li14Ti21O48, Li per unit of it 4 to 4.67, voltage against Li metal 1.63 V, ± 0.3 V
- Ti7O16: step Li14Ti21O48 to Li7Ti7O16, Li per unit of it 4.67 to 7, voltage against Li metal 1.54 V, ± 0.15 V
- Ti9O20: step Li4Ti9O20 to Li6Ti9O20, Li per unit of it 4 to 6, voltage against Li metal 2.48 V, ± 0.17 V

* * *

## Li2TiO3 polymorphs (±4 kJ/mol)

A) Cc, 52.4 Å³ per formula unit, energy above the lowest 20.9 kJ/mol; a = 8.323 Å, b = 8.187 Å, c = 12.973 Å, β = 108.6 °
   Li: 6 O at 2.02–2.27 Å
   Ti: 6 O at 1.79–2.12 Å, 0 to 1 Ti at 2.85 Å
   O: 1 to 3 Ti at 1.79–2.12 Å, 3 to 5 Li at 2.02–2.27 Å
B) C2/c, 50.9 Å³ per formula unit, energy above the lowest 4.7 kJ/mol; a = 5.132 Å, b = 8.533 Å, c = 5.014 Å, β = 112.0 °
   Li: 6 O at 1.98–2.27 Å
   Ti: 6 O at 1.94–1.97 Å
   O: 2 Ti at 1.94–1.97 Å, 4 Li at 1.98–2.27 Å
C) P-1, 50.7 Å³ per formula unit, energy above the lowest 6.3 kJ/mol; a = 4.954 Å, b = 5.003 Å, c = 7.505 Å, α = 70.8 °, β = 89.6 °, γ = 61.8 °
   Li: 6 O at 1.98–2.27 Å
   Ti: 6 O at 1.90–2.01 Å
   O: 2 Ti at 1.90–2.01 Å, 4 Li at 1.98–2.27 Å
D) Imm2, 51.2 Å³ per formula unit, energy above the lowest 9.7 kJ/mol; a = 2.897 Å, b = 8.861 Å, c = 3.987 Å
   Li: 6 O at 1.98–2.14 Å
   Ti: 6 O at 1.82–2.17 Å, 2 Ti at 2.90 Å
   O: 2 Ti at 1.82–2.17 Å, 4 Li at 1.98–2.14 Å
E) C2/c, 52.2 Å³ per formula unit, energy above the lowest 0.0 kJ/mol; a = 5.028 Å, b = 8.728 Å, c = 9.663 Å, β = 100.2 °
   Li: 6 O at 2.03–2.19 Å
   Ti: 6 O at 1.94–1.97 Å, 1 Ti at 2.90 Å
   O: 2 Ti at 1.94–1.97 Å, 4 Li at 2.03–2.19 Å
F) C2/c, 52.2 Å³ per formula unit, energy above the lowest 21.2 kJ/mol; a = 8.311 Å, b = 8.170 Å, c = 12.989 Å, β = 108.6 °
   Li: 6 O at 2.02–2.25 Å
   Ti: 6 O at 1.79–2.12 Å, 0 to 1 Ti at 2.85 Å
   O: 1 to 3 Ti at 1.79–2.12 Å, 3 to 5 Li at 2.02–2.25 Å